## Crystal structures (calculated, ±5 kJ/mol per atom)

### Re2N
Space group P6_3/mmc (No. 194), 6 atoms in the conventional cell
Cell: a = 2.829 Å, c = 9.817 Å
Re ×4 at 0.3333 0.6667 0.3942; neighbours 3 N at 2.16 Å, 10 Re at 2.64–2.83 Å
N ×2 at 0.3333 0.6667 0.7500; neighbours 6 Re at 2.16 Å
Volume 34.0 Å³ per formula unit, formation energy 16 kJ/mol

### Sr2ReN3
Space group C2/c (No. 15), 48 atoms in the conventional cell
Cell: a = 5.424 Å, b = 11.272 Å, c = 12.449 Å, β = 95.69 °
Sr ×8 at 0.7819 0.2003 0.6436; neighbours 7 N at 2.57–2.95 Å
Sr ×8 at 0.7347 0.3894 0.9234; neighbours 7 N at 2.60–2.76 Å
Re ×8 at 0.7091 0.0046 0.8274; neighbours 4 N at 1.85–2.05 Å, 1 Re at 2.83 Å
N ×4 at 0.0000 0.3730 0.7500; neighbours 2 Re at 2.05 Å, 4 Sr at 2.57–2.72 Å
N ×8 at 0.7010 0.1621 0.8719; neighbours 1 Re at 1.86 Å, 5 Sr at 2.60–2.95 Å
N ×8 at 0.7397 0.0859 0.4524; neighbours 1 Re at 1.85 Å, 5 Sr at 2.69–2.76 Å
N ×4 at 0.0000 0.0027 0.7500; neighbours 2 Re at 1.93 Å, 4 Sr at 2.71–2.79 Å
Volume 94.7 Å³ per formula unit, formation energy -396 kJ/mol